Crystal structures (calculated, ±0.05 eV per atom)

### Li2VF4
Space group C2/c (No. 15), 28 atoms in the conventional cell
Cell: a = 9.890 Å, b = 5.614 Å, c = 5.294 Å, β = 94.41 °
Li ×8 at 0.2984 0.6365 0.2119
V ×4 at 0.5000 0.1410 0.2500
F ×8 at 0.1194 0.3839 0.0910
F ×8 at 0.1440 0.8629 0.1147
Volume 73.3 Å³ per formula unit, formation energy -21.42 eV per formula unit

### Mo3WSe2S6
Space group P3m1 (No. 156), 12 atoms in the conventional cell
Cell: a = 3.179 Å, c = 33.319 Å
Mo ×1 at 0.6667 0.3333 0.0992
Mo ×1 at 0.6667 0.3333 0.4655
Mo ×1 at 0.0000 0.0000 0.2828
W ×1 at 0.0000 0.0000 0.6554
Se ×1 at 0.6667 0.3333 0.7066
Se ×1 at 0.6667 0.3333 0.6041
S ×1 at 0.6667 0.3333 0.3294
S ×1 at 0.0000 0.0000 0.0526
S ×1 at 0.0000 0.0000 0.4189
S ×1 at 0.0000 0.0000 0.1458
S ×1 at 0.0000 0.0000 0.5122
S ×1 at 0.6667 0.3333 0.2362
Volume 291.6 Å³ per formula unit, formation energy -10.20 eV per formula unit

### Li7Co3Mn2O12
Space group P1 (No. 1), 24 atoms in the conventional cell
Cell: a = 2.814 Å, b = 4.887 Å, c = 14.173 Å, α = 89.48 °, β = 89.87 °, γ = 89.97 °
Li ×1 at 0.0048 0.6398 0.8605
Li ×1 at 0.4981 0.4977 0.4887
Li ×1 at 0.0003 0.3577 0.1551
Li ×1 at 0.5042 0.1678 0.8504
Li ×1 at 0.9982 0.0036 0.4879
Li ×1 at 0.5004 0.8407 0.1622
Li ×1 at 0.5023 0.4936 0.0015
Mn ×1 at 0.0022 0.0002 0.0025
Mn ×1 at 0.4969 0.8286 0.6648
Co ×1 at 1.0000 0.6713 0.3327
Co ×1 at 0.9969 0.3294 0.6637
Co ×1 at 0.5000 0.1714 0.3328
O ×1 at 0.5031 0.8421 0.9262
O ×1 at 0.9977 0.6651 0.5905
O ×1 at 0.5008 0.5056 0.2630
O ×1 at 0.0030 0.3044 0.9220
O ×1 at 0.4978 0.1624 0.5916
O ×1 at 0.0008 0.0068 0.2639
O ×1 at 0.4959 0.4957 0.7341
O ×1 at 0.9991 0.3366 0.4067
O ×1 at 0.5012 0.1550 0.0768
O ×1 at 0.9960 0.9938 0.7347
O ×1 at 0.4991 0.8358 0.4066
O ×1 at 0.0015 0.6949 0.0811
Volume 194.9 Å³ per formula unit, formation energy -45.83 eV per formula unit

### LiMn2OF3
Space group P4_3 (No. 78), 28 atoms in the conventional cell
Cell: a = 6.168 Å, c = 8.762 Å
Li ×4 at 0.7541 0.0115 0.2475
Mn ×4 at 0.2499 0.5126 0.7343
Mn ×4 at 0.7612 0.2714 0.8849
O ×4 at 0.5330 0.2419 0.2563
F ×4 at 0.5075 0.7604 0.2435
F ×4 at 0.7623 0.9942 0.0128
F ×4 at 0.7609 0.0245 0.4957
Volume 83.3 Å³ per formula unit, formation energy -18.70 eV per formula unit
Same arrangement of atoms: LiCo2OF3

### CeAu2In4
Space group Pnma (No. 62), 28 atoms in the conventional cell
Cell: a = 18.338 Å, b = 4.627 Å, c = 7.302 Å
Ce ×4 at 0.3592 0.2500 0.4787
In ×4 at 0.3108 0.7500 0.7669
In ×4 at 0.3157 0.7500 0.1755
In ×4 at 0.4649 0.7500 0.6466
In ×4 at 0.5675 0.7500 0.9863
Au ×4 at 0.4624 0.7500 0.2570
Au ×4 at 0.2175 0.7500 0.4667
Volume 154.9 Å³ per formula unit, formation energy -3.74 eV per formula unit

### SnH18C6NBr3
Space group Pbcm (No. 57), 116 atoms in the conventional cell
Cell: a = 6.380 Å, b = 11.492 Å, c = 18.503 Å
Sn ×4 at 0.5787 0.9979 0.2500
H ×4 at 0.6736 0.7257 0.7500
H ×8 at 0.7704 0.7372 0.4196
H ×8 at 0.7688 0.2735 0.4193
H ×8 at 0.9638 0.1149 0.9243
H ×8 at 0.7934 0.9280 0.7017
H ×8 at 0.0303 0.1275 0.0835
H ×8 at 0.7614 0.3775 0.4910
H ×8 at 0.7694 0.6222 0.0156
H ×8 at 0.8722 0.6494 0.7985
H ×4 at 0.1764 0.5611 0.7500
C ×4 at 0.7764 0.6500 0.7500
C ×4 at 0.7495 0.9758 0.7500
C ×8 at 0.1378 0.6725 0.5447
C ×8 at 0.8676 0.6785 0.0486
Br ×8 at 0.5862 0.9955 0.3974
Br ×4 at 0.7621 0.3082 0.7500
N ×4 at 0.9976 0.2500 0.5000
Volume 339.1 Å³ per formula unit, formation energy -7.69 eV per formula unit


Crystal structure (±0.03 eV/atom)

### Na3La2Ti2P5SO24
Space group P1 (No. 1), 111 atoms in the conventional cell
Cell: a = 8.696 Å, b = 8.701 Å, c = 22.271 Å, α = 90.11 °, β = 90.06 °, γ = 119.33 °
Na: neighbours 6 to 8 O at 2.27–3.02 Å
La: neighbours 8 to 9 O at 2.30–3.34 Å
Ti: neighbours 6 O at 1.82–2.13 Å
P: neighbours 4 O at 1.49–1.60 Å
S: neighbours 4 O at 1.45–1.50 Å
O: neighbours 0 to 1 S at 1.45–1.50 Å, 0 to 1 Ti at 1.82–2.13 Å, 0 to 1 P at 1.49–1.60 Å, 0 to 2 La at 2.30–3.34 Å, 0 to 2 Na at 2.27–3.02 Å
Volume 489.7 Å³ per formula unit, formation energy -2.801 eV/atom